Relaxed crystal structures (computed, machine-learned potential, ±5 kJ/mol per atom)

TaMoC2
Space group R-3m (No. 166), 12 atoms in the conventional cell
Cell: a = 3.121 Å, c = 15.147 Å
Ta ×3 at 0.0000 0.0000 0.0000; neighbours 6 C at 2.20 Å, 6 Mo at 3.10 Å, 6 Ta at 3.12 Å
Mo ×3 at 0.6667 0.3333 0.8333; neighbours 6 C at 2.20 Å, 6 Ta at 3.10 Å, 6 Mo at 3.12 Å
C ×6 at 0.3333 0.6667 0.9171; neighbours 3 Ta at 2.20 Å, 3 Mo at 2.20 Å
Volume 42.6 Å³ per formula unit, formation energy -117 kJ/mol

VO2
Space group P4/ncc (No. 130), 48 atoms in the conventional cell, origin choice 2
Cell: a = 8.429 Å, c = 7.659 Å
V ×16 at 0.7283 0.4488 0.8744; neighbours 6 O at 1.64–2.24 Å, 1 V at 2.84 Å
O ×16 at 0.7476 0.0982 0.1246; neighbours 4 V at 1.96–2.24 Å
O ×16 at 0.5874 0.9090 0.8757; neighbours 2 V at 1.64–1.96 Å
Volume 34.0 Å³ per formula unit, formation energy -722 kJ/mol

Ni4P2O9
Space group Pnma (No. 62), 60 atoms in the conventional cell
Cell: a = 8.349 Å, b = 6.261 Å, c = 13.066 Å
Ni ×4 at 0.0771 0.2500 0.9188; neighbours 5 O at 1.92–2.09 Å
Ni ×4 at 0.1466 0.7500 0.5683; neighbours 5 O at 1.96–2.15 Å
Ni ×8 at 0.1392 0.4872 0.3554; neighbours 5 O at 1.90–2.06 Å
P ×4 at 0.0120 0.7500 0.8435; neighbours 4 O at 1.53–1.55 Å
P ×4 at 0.1694 0.2500 0.5733; neighbours 4 O at 1.48–1.58 Å
O ×8 at 0.1002 0.4534 0.6226; neighbours 1 P at 1.54 Å, 2 Ni at 2.03–2.05 Å
O ×4 at 0.1072 0.2500 0.4587; neighbours 1 P at 1.58 Å, 3 Ni at 2.02–2.15 Å
O ×4 at 0.0798 0.2500 0.2594; neighbours 1 P at 1.55 Å, 2 Ni at 2.01 Å
O ×8 at 0.1162 0.9514 0.8511; neighbours 1 P at 1.54 Å, 2 Ni at 2.06–2.09 Å
O ×4 at 0.1137 0.2500 0.0712; neighbours 1 P at 1.53 Å, 2 Ni at 2.00 Å
O ×4 at 0.1530 0.7500 0.0789; neighbours 1 P at 1.48 Å, 1 Ni at 1.92 Å
O ×4 at 0.1902 0.7500 0.4206; neighbours 4 Ni at 1.90–1.96 Å
Volume 170.8 Å³ per formula unit, formation energy -2715 kJ/mol

Gd2MnGe4O12
Space group Cmme (No. 67), 76 atoms in the conventional cell
Cell: a = 14.008 Å, b = 14.170 Å, c = 4.989 Å
Gd ×4 at 0.2500 0.2500 0.5000; neighbours 6 O at 2.23–2.45 Å
Gd ×4 at 0.7500 0.0000 0.5000; neighbours 8 O at 2.37 Å
Mn ×4 at 0.5000 0.0000 0.5000; neighbours 6 O at 2.13–2.51 Å
Ge ×16 at 0.6114 0.8651 0.9932; neighbours 4 O at 1.71–1.82 Å
O ×16 at 0.6137 0.0548 0.2640; neighbours 1 Ge at 1.71 Å, 1 Mn at 2.13 Å, 1 Gd at 2.37 Å
O ×16 at 0.1957 0.1320 0.2452; neighbours 1 Ge at 1.73 Å, 2 Gd at 2.23–2.39 Å
O ×8 at 0.5000 0.1317 0.8378; neighbours 2 Ge at 1.77 Å, 1 Mn at 2.51 Å
O ×8 at 0.6229 0.7500 0.8368; neighbours 2 Ge at 1.82 Å, 1 Gd at 2.45 Å
Volume 247.6 Å³ per formula unit, formation energy -4685 kJ/mol

Na3FeS3O15
Space group P-3 (No. 147), 132 atoms in the conventional cell
Cell: a = 15.037 Å, c = 8.675 Å
Na ×6 at 0.7935 0.0349 0.4045; neighbours 7 O at 2.29–2.73 Å
Na ×6 at 0.8869 0.3054 0.3064; neighbours 7 O at 2.34–2.94 Å
Na ×6 at 0.6319 0.0893 0.1126; neighbours 8 O at 2.22–2.95 Å
Fe ×1 at 0.0000 0.0000 0.5000; neighbours 6 O at 1.99 Å
Fe ×1 at 0.0000 0.0000 0.0000; neighbours 6 O at 2.01 Å
Fe ×2 at 0.6667 0.3333 0.2163; neighbours 6 O at 1.98 Å
Fe ×2 at 0.6667 0.3333 0.7134; neighbours 6 O at 2.00–2.02 Å
S ×6 at 0.8301 0.8503 0.2540; neighbours 4 O at 1.43–1.52 Å
S ×6 at 0.4991 0.1845 0.9750; neighbours 4 O at 1.45–1.51 Å
S ×6 at 0.1651 0.5136 0.5484; neighbours 4 O at 1.45–1.51 Å
O ×6 at 0.8718 0.9349 0.3752; neighbours 1 S at 1.52 Å, 1 Fe at 1.99 Å, 2 Na at 2.34–2.73 Å
O ×6 at 0.9103 0.8789 0.1339; neighbours 1 S at 1.49 Å, 1 Fe at 2.01 Å
O ×6 at 0.8158 0.7575 0.3333; neighbours 1 S at 1.47 Å, 3 Na at 2.32–2.58 Å
O ×6 at 0.7366 0.8408 0.1960; neighbours 1 S at 1.43 Å
O ×6 at 0.5877 0.2111 0.0840; neighbours 1 S at 1.51 Å, 1 Fe at 1.98 Å, 2 Na at 2.25–2.94 Å
O ×6 at 0.5396 0.2533 0.8396; neighbours 1 S at 1.48 Å, 1 Fe at 2.00 Å
O ×6 at 0.4604 0.0782 0.9316; neighbours 1 S at 1.45 Å, 2 Na at 2.22–2.95 Å
O ×6 at 0.4242 0.2005 0.0568; neighbours 1 S at 1.45 Å, 2 Na at 2.36–2.51 Å
O ×6 at 0.2549 0.5413 0.6553; neighbours 1 S at 1.51 Å, 1 Fe at 1.99 Å, 2 Na at 2.34–2.95 Å
O ×6 at 0.2048 0.5823 0.4124; neighbours 1 S at 1.48 Å, 1 Fe at 2.02 Å
O ×6 at 0.1241 0.4067 0.5058; neighbours 1 S at 1.45 Å, 1 Na at 2.29 Å
O ×6 at 0.0905 0.5301 0.6310; neighbours 1 S at 1.45 Å, 2 Na at 2.38–2.47 Å
O ×6 at 0.5925 0.9076 0.4084; neighbours 2 Na at 2.49–2.65 Å
O ×6 at 0.6388 0.0495 0.8352; neighbours 2 Na at 2.47–2.49 Å
O ×6 at 0.7579 0.0076 0.1130; neighbours 2 Na at 2.57–2.72 Å
Volume 283.1 Å³ per formula unit, formation energy -2626 kJ/mol

Ba4Nb3Se12
Space group C2 (No. 5), 38 atoms in the conventional cell
Cell: a = 16.821 Å, b = 7.041 Å, c = 11.767 Å, β = 133.90 °
Ba ×4 at 0.3317 0.9786 0.9516; neighbours 12 Se at 3.39–3.81 Å
Ba ×4 at 0.8301 0.5150 0.4627; neighbours 12 Se at 3.40–3.72 Å
Nb ×2 at 0.0000 0.0576 0.5000; neighbours 6 Se at 2.43–2.73 Å
Nb ×4 at 0.4934 0.4649 0.2144; neighbours 6 Se at 2.37–2.91 Å
Se ×4 at 0.1673 0.0095 0.5365; neighbours 2 Nb at 2.56–2.76 Å, 4 Ba at 3.40–3.58 Å
Se ×4 at 0.6770 0.4923 0.0601; neighbours 1 Nb at 2.42 Å, 4 Ba at 3.43–3.62 Å
Se ×4 at 0.4138 0.2292 0.8007; neighbours 1 Nb at 2.37 Å, 4 Ba at 3.40–3.58 Å
Se ×4 at 0.4176 0.2549 0.3005; neighbours 2 Nb at 2.57–2.73 Å, 4 Ba at 3.41–3.81 Å
Se ×4 at 0.4158 0.7561 0.7819; neighbours 1 Nb at 2.54 Å, 4 Ba at 3.43–3.52 Å
Se ×4 at 0.4124 0.7704 0.2777; neighbours 2 Nb at 2.43–2.91 Å, 4 Ba at 3.39–3.72 Å
Volume 502.1 Å³ per formula unit, formation energy -2617 kJ/mol

La4Si4I3
Space group C2/m (No. 12), 44 atoms in the conventional cell
Cell: a = 24.272 Å, b = 4.229 Å, c = 12.535 Å, β = 97.26 °
La ×4 at 0.0033 0.5000 0.1637; neighbours 9 Si at 3.13–3.25 Å, 1 I at 3.32 Å
La ×4 at 0.0744 0.0000 0.4445; neighbours 6 Si at 3.08–3.19 Å, 3 I at 3.28–3.32 Å
La ×4 at 0.1457 0.5000 0.0229; neighbours 4 Si at 3.07–3.11 Å, 4 I at 3.34–3.50 Å
La ×4 at 0.3613 0.0000 0.2922; neighbours 5 Si at 2.99–3.13 Å, 3 I at 3.22–3.27 Å
Si ×4 at 0.4766 0.0000 0.4092; neighbours 3 Si at 2.41–2.43 Å, 6 La at 2.99–3.22 Å
Si ×4 at 0.4573 0.5000 0.3161; neighbours 3 Si at 2.43 Å, 6 La at 3.08–3.19 Å
Si ×4 at 0.4487 0.5000 0.9835; neighbours 2 Si at 2.37–2.47 Å, 6 La at 3.11–3.25 Å
Si ×4 at 0.0971 0.0000 0.8600; neighbours 2 Si at 2.37–2.43 Å, 6 La at 3.07–3.21 Å
I ×4 at 0.2561 0.5000 0.8685; neighbours 4 La at 3.27–3.50 Å
I ×4 at 0.2011 0.0000 0.5710; neighbours 3 La at 3.22–3.28 Å
I ×4 at 0.1325 0.5000 0.2878; neighbours 4 La at 3.32–3.38 Å
Volume 319.1 Å³ per formula unit, formation energy -1238 kJ/mol

Sr2Fe3SbP6O24
Space group R3 (No. 146), 108 atoms in the conventional cell
Cell: a = 8.278 Å, c = 22.736 Å
Sr ×3 at 0.0000 0.0000 0.5043; neighbours 6 O at 2.57–2.72 Å
Sr ×3 at 0.6667 0.3333 0.3340; neighbours 12 O at 2.51–3.27 Å
Fe ×3 at 0.3333 0.6667 0.5185; neighbours 6 O at 1.96–2.04 Å
Fe ×3 at 0.0000 0.0000 0.6521; neighbours 6 O at 1.95–2.03 Å
Fe ×3 at 0.6667 0.3333 0.4806; neighbours 6 O at 1.93–2.03 Å
Sb ×3 at 0.0000 0.0000 0.3483; neighbours 6 O at 1.94–1.96 Å
P ×9 at 0.9582 0.6248 0.5824; neighbours 4 O at 1.50–1.58 Å
P ×9 at 0.6223 0.6650 0.4162; neighbours 4 O at 1.51–1.59 Å
O ×9 at 0.8910 0.4841 0.6359; neighbours 1 P at 1.58 Å, 1 Sb at 1.94 Å, 1 Sr at 3.27 Å
O ×9 at 0.5465 0.6932 0.4733; neighbours 1 P at 1.51 Å, 1 Fe at 1.96 Å
O ×9 at 0.1080 0.5102 0.3643; neighbours 1 P at 1.51 Å, 1 Fe at 1.95 Å, 1 Sr at 3.26 Å
O ×9 at 0.4668 0.3264 0.5262; neighbours 1 P at 1.50 Å, 1 Fe at 1.93 Å
O ×9 at 0.0735 0.2060 0.4043; neighbours 1 P at 1.59 Å, 1 Sb at 1.96 Å, 1 Sr at 2.72 Å
O ×9 at 0.3093 0.4740 0.5789; neighbours 1 P at 1.51 Å, 1 Fe at 2.04 Å, 1 Sr at 2.51 Å
O ×9 at 0.9255 0.7873 0.5944; neighbours 1 P at 1.52 Å, 1 Fe at 2.03 Å, 1 Sr at 2.57 Å
O ×9 at 0.7014 0.5350 0.4226; neighbours 1 P at 1.52 Å, 1 Fe at 2.03 Å, 1 Sr at 2.54 Å
Volume 449.7 Å³ per formula unit, formation energy -8599 kJ/mol

* * *

Relaxed crystal structure (±0.03 eV/atom)

Na5Mn2C4AsO16
Space group P1 (No. 1), 56 atoms in the conventional cell
Cell: a = 9.461 Å, b = 9.463 Å, c = 9.997 Å, α = 117.92 °, β = 117.96 °, γ = 90.18 °
Na ×1 at 0.1603 0.4194 0.5069
Na ×1 at 0.8064 0.6550 0.8495
Na ×1 at 0.3594 0.1709 0.4453
Na ×1 at 0.8295 0.6406 0.5549
Na ×1 at 0.5811 0.8399 0.4943
Na ×1 at 0.4724 0.8156 0.9226
Na ×1 at 0.1843 0.5279 0.0775
Na ×1 at 0.9162 0.0857 0.0013
Na ×1 at 0.3449 0.1934 0.1499
Na ×1 at 0.1792 0.8213 0.5008
Mn ×1 at 0.7530 0.2437 0.2482
Mn ×1 at 0.2509 0.2405 0.7524
Mn ×1 at 0.7565 0.2470 0.7522
Mn ×1 at 0.7595 0.7493 0.2479
As ×1 at 0.1314 0.8679 0.9990
As ×1 at 0.4027 0.5964 0.4994
C ×1 at 0.5347 0.4613 0.1687
C ×1 at 0.5389 0.4655 0.8316
C ×1 at 0.5415 0.1050 0.8265
C ×1 at 0.8953 0.4589 0.1742
C ×1 at 0.6166 0.0393 0.3310
C ×1 at 0.9607 0.3832 0.6691
C ×1 at 0.9602 0.0250 0.6679
C ×1 at 0.9752 0.0399 0.3324
O ×1 at 0.9434 0.4085 0.5495
O ×1 at 0.3885 0.4297 0.7956
O ×1 at 0.5704 0.6117 0.2047
O ×1 at 0.1081 0.1524 0.4672
O ×1 at 0.6384 0.6103 0.9533
O ×1 at 0.1503 0.0420 0.1758
O ×1 at 0.9559 0.8507 0.8243
O ×1 at 0.6486 0.4199 0.2682
O ×1 at 0.5803 0.3517 0.7320
O ×1 at 0.3981 0.1067 0.7139
O ×1 at 0.8936 0.6022 0.2865
O ×1 at 0.3020 0.9098 0.9980
O ×1 at 0.0903 0.6957 0.9975
O ×1 at 0.6203 0.1620 0.3065
O ×1 at 0.8379 0.3794 0.6935
O ×1 at 0.8985 0.4332 0.0411
O ×1 at 0.5914 0.0565 0.4507
O ×1 at 0.6585 0.0989 0.7908
O ×1 at 0.9014 0.3420 0.2100
O ×1 at 0.3263 0.6763 0.3683
O ×1 at 0.3244 0.6732 0.6319
O ×1 at 0.6362 0.9047 0.2298
O ×1 at 0.0952 0.3634 0.7702
O ×1 at 0.8586 0.0690 0.2199
O ×1 at 0.9312 0.1415 0.7804
O ×1 at 0.6115 0.6663 0.6120
O ×1 at 0.3310 0.3877 0.3856
O ×1 at 0.8477 0.8922 0.5330
O ×1 at 0.3898 0.3619 0.0470
O ×1 at 0.1096 0.0487 0.6976
O ×1 at 0.9515 0.8907 0.3028
O ×1 at 0.5670 0.1018 0.9595
Volume 334.7 Å³ per formula unit, formation energy -1.786 eV/atom